Relaxed crystal structures (calculated, machine-learned potential, ±0.07 eV per atom)

AgInTe2
Space group P4/mmm (No. 123), 4 atoms in the conventional cell
Cell: a = 4.205 Å, c = 5.926 Å
In ×1 at 0.5000 0.5000 0.5000; neighbours 6 Te at 2.96 Å
Ag ×1 at 0.0000 0.0000 0.0000; neighbours 6 Te at 2.96 Å
Te ×1 at 0.0000 0.0000 0.5000; neighbours 2 Ag at 2.96 Å, 4 In at 2.97 Å
Te ×1 at 0.5000 0.5000 0.0000; neighbours 2 In at 2.96 Å, 4 Ag at 2.97 Å
Volume 104.8 Å³ per formula unit, formation energy -0.83 eV per formula unit

AgIn5Te8
Space group C2 (No. 5), 28 atoms in the conventional cell
Cell: a = 8.774 Å, b = 12.327 Å, c = 8.779 Å, β = 90.24 °
In ×2 at 0.5000 0.9880 0.5000; neighbours 4 Te at 2.75–2.85 Å
In ×2 at 0.5000 0.5114 0.0000; neighbours 4 Te at 2.74–2.83 Å
In ×2 at 0.5000 0.9975 0.0000; neighbours 4 Te at 2.80 Å
In ×4 at 0.7368 0.7492 0.7451; neighbours 4 Te at 2.75–2.85 Å
Ag ×2 at 0.5000 0.5036 0.5000; neighbours 4 Te at 2.76 Å
Te ×4 at 0.2435 0.8617 0.5258; neighbours 2 In at 2.75 Å, 1 Ag at 2.77 Å
Te ×4 at 0.7557 0.8630 0.0263; neighbours 3 In at 2.80–2.84 Å
Te ×4 at 0.5355 0.6394 0.2525; neighbours 2 In at 2.74 Å, 1 Ag at 2.76 Å
Te ×4 at 0.5200 0.1363 0.7478; neighbours 3 In at 2.80–2.85 Å
Volume 474.7 Å³ per formula unit, formation energy -5.48 eV per formula unit

ThAg2In
Space group Fm-3m (No. 225), 16 atoms in the conventional cell
Cell: a = 7.067 Å
Th ×4 at 0.0000 0.0000 0.0000; neighbours 8 Ag at 3.06 Å, 6 In at 3.53 Å, 12 Th at 5.00 Å
In ×4 at 0.0000 0.0000 0.5000; neighbours 8 Ag at 3.06 Å, 6 Th at 3.53 Å
Ag ×8 at 0.7500 0.7500 0.7500; neighbours 4 In at 3.06 Å, 4 Th at 3.06 Å, 6 Ag at 3.53 Å
Volume 88.2 Å³ per formula unit, formation energy -1.12 eV per formula unit

Tm2AgIn
Space group P4/mmm (No. 123), 4 atoms in the conventional cell
Cell: a = 3.534 Å, c = 7.585 Å
Tm ×2 at 0.5000 0.5000 0.7649; neighbours 4 Ag at 3.07 Å, 4 In at 3.21 Å, 6 Tm at 3.53–4.02 Å
In ×1 at 0.0000 0.0000 0.5000; neighbours 8 Tm at 3.21 Å, 4 In at 3.53 Å
Ag ×1 at 0.0000 0.0000 0.0000; neighbours 8 Tm at 3.07 Å, 4 Ag at 3.53 Å
Volume 94.7 Å³ per formula unit, formation energy -1.84 eV per formula unit

TmAg2In
Space group Fm-3m (No. 225), 16 atoms in the conventional cell
Cell: a = 6.833 Å
Tm ×4 at 0.0000 0.0000 0.0000; neighbours 8 Ag at 2.96 Å, 6 In at 3.42 Å
In ×4 at 0.5000 0.0000 0.0000; neighbours 8 Ag at 2.96 Å, 6 Tm at 3.42 Å
Ag ×8 at 0.2500 0.2500 0.7500; neighbours 4 In at 2.96 Å, 4 Tm at 2.96 Å, 6 Ag at 3.42 Å
Volume 79.8 Å³ per formula unit, formation energy -1.62 eV per formula unit

YbAg2In
Space group Fm-3m (No. 225), 16 atoms in the conventional cell
Cell: a = 6.927 Å
Yb ×4 at 0.0000 0.0000 0.5000; neighbours 8 Ag at 3.00 Å, 6 In at 3.46 Å
In ×4 at 0.0000 0.0000 0.0000; neighbours 8 Ag at 3.00 Å, 6 Yb at 3.46 Å
Ag ×8 at 0.2500 0.2500 0.2500; neighbours 4 In at 3.00 Å, 4 Yb at 3.00 Å, 6 Ag at 3.46 Å
Volume 83.1 Å³ per formula unit, formation energy -1.28 eV per formula unit